Crystal structures (computed, ±0.03 eV per atom)

### Eu2TiSbO6
Space group I4/mmm (No. 139), 20 atoms in the conventional cell
Cell: a = 5.664 Å, c = 7.829 Å
Eu ×4; neighbours 12 O at 2.80–2.83 Å
Ti ×2; neighbours 6 O at 1.95–2.06 Å
Sb ×2; neighbours 6 O at 1.95 Å
O ×4; neighbours 1 Ti at 1.95 Å, 1 Sb at 1.96 Å, 4 Eu at 2.83 Å
O ×8; neighbours 1 Sb at 1.95 Å, 1 Ti at 2.06 Å, 4 Eu at 2.80 Å
Volume 125.6 Å³ per formula unit, formation energy -28.14 eV per formula unit
Same arrangement of atoms: Rb2NaPdF6, Sr2CoSbO6, Eu2SnNbO6, Sr2CrSnO6

---

### MnSnB2O6
Space group R-3 (No. 148), 30 atoms in the conventional cell
Cell: a = 4.757 Å, c = 15.206 Å
Mn ×3; neighbours 6 O at 2.19 Å
Sn ×3; neighbours 6 O at 2.05 Å
B ×6; neighbours 3 O at 1.38 Å
O ×18; neighbours 1 B at 1.38 Å, 1 Sn at 2.05 Å, 1 Mn at 2.19 Å
Volume 99.3 Å³ per formula unit, formation energy -24.33 eV per formula unit
Same arrangement of atoms: YScB2O6, HoScB2O6, LiFeC2O6, ErScB2O6

---

### Li9Co7O16
Space group C2/m (No. 12), 64 atoms in the conventional cell
Cell: a = 37.177 Å, b = 2.804 Å, c = 4.851 Å, β = 93.07 °
Li ×4; neighbours 6 O at 1.94–2.12 Å
Li ×4; neighbours 6 O at 2.06–2.09 Å
Li ×4; neighbours 6 O at 2.06–2.09 Å
Li ×4; neighbours 6 O at 2.04–2.17 Å
Li ×2; neighbours 6 O at 1.95–2.03 Å
Co ×2; neighbours 6 O at 1.79–1.91 Å
Co ×4; neighbours 6 O at 1.90 Å
Co ×4; neighbours 6 O at 1.91 Å
Co ×4; neighbours 6 O at 1.90–1.92 Å
O ×4; neighbours 2 Co at 1.91 Å, 4 Li at 1.94–2.08 Å
O ×4; neighbours 3 Co at 1.92 Å, 3 Li at 2.06 Å
O ×4; neighbours 3 Co at 1.91 Å, 3 Li at 2.08 Å
O ×4; neighbours 3 Co at 1.90 Å, 3 Li at 2.12–2.17 Å
O ×4; neighbours 1 Co at 1.79 Å, 5 Li at 1.98–2.04 Å
O ×4; neighbours 3 Co at 1.91 Å, 3 Li at 2.06 Å
O ×4; neighbours 3 Co at 1.91 Å, 3 Li at 2.08 Å
O ×4; neighbours 3 Co at 1.91 Å, 3 Li at 2.10–2.13 Å
Volume 252.5 Å³ per formula unit, formation energy -55.45 eV per formula unit

* * *

Crystal structures (±0.05 eV/atom)

### InC8N6
Space group P3 (No. 143), 45 atoms in the conventional cell
Cell: a = 12.931 Å, c = 4.889 Å
In ×1 at 0.0000 0.0000 0.4976; neighbours 3 N at 2.88 Å
In ×1 at 0.3333 0.6667 0.6186; neighbours 6 N at 2.29–2.63 Å
In ×1 at 0.6667 0.3333 0.8932; neighbours 6 N at 2.19 Å
C ×3 at 0.0193 0.6293 0.2197; neighbours 3 C at 1.38–1.41 Å
C ×3 at 0.0211 0.7116 0.4122; neighbours 1 N at 1.16 Å, 1 C at 1.41 Å
C ×3 at 0.1174 0.6504 0.0586; neighbours 1 N at 1.16 Å, 1 C at 1.40 Å
C ×3 at 0.9148 0.5222 0.1790; neighbours 1 N at 1.17 Å, 1 C at 1.38 Å
C ×3 at 0.7060 0.6808 0.7358; neighbours 3 C at 1.38–1.41 Å
C ×3 at 0.7771 0.7684 0.9314; neighbours 1 N at 1.16 Å, 1 C at 1.41 Å
C ×3 at 0.6147 0.6858 0.5909; neighbours 1 N at 1.16 Å, 1 C at 1.40 Å
C ×3 at 0.4164 0.1374 0.6976; neighbours 1 N at 1.17 Å, 1 C at 1.38 Å
N ×3 at 0.0180 0.7750 0.5761; neighbours 1 C at 1.16 Å
N ×3 at 0.1947 0.6601 0.9206; neighbours 1 C at 1.16 Å, 1 In at 2.29 Å
N ×3 at 0.8275 0.4308 0.1473; neighbours 1 C at 1.17 Å, 1 In at 2.20 Å
N ×3 at 0.8361 0.8383 0.0947; neighbours 1 C at 1.16 Å, 1 In at 2.88 Å
N ×3 at 0.5382 0.6877 0.4699; neighbours 1 C at 1.16 Å, 1 In at 2.63 Å
N ×3 at 0.4995 0.2324 0.6637; neighbours 1 C at 1.17 Å, 1 In at 2.19 Å
Volume 236.0 Å³ per formula unit, formation energy 0.512 eV/atom

---

### Mn2PClO4
Space group Pna2_1 (No. 33), 32 atoms in the conventional cell
Cell: a = 11.331 Å, b = 8.041 Å, c = 4.893 Å
Mn ×4 at 0.3807 0.1038 0.4986; neighbours 5 O at 2.09–2.49 Å, 1 Cl at 2.63 Å
Mn ×4 at 0.6234 0.3449 0.9942; neighbours 4 O at 2.08–2.44 Å, 2 Cl at 2.47–2.63 Å
P ×4 at 0.1645 0.3784 0.5463; neighbours 4 O at 1.53–1.55 Å
Cl ×4 at 0.5659 0.6205 0.7384; neighbours 3 Mn at 2.47–2.63 Å
O ×4 at 0.2299 0.2227 0.6459; neighbours 1 P at 1.53 Å, 2 Mn at 2.09–2.16 Å
O ×4 at 0.2736 0.0370 0.1456; neighbours 1 P at 1.53 Å, 2 Mn at 2.08–2.18 Å
O ×4 at 0.9551 0.6247 0.2019; neighbours 1 P at 1.55 Å, 3 Mn at 2.12–2.49 Å
O ×4 at 0.3512 0.8786 0.7363; neighbours 1 P at 1.53 Å, 2 Mn at 2.17 Å
Volume 111.4 Å³ per formula unit, formation energy -2.364 eV/atom

---

### Na3NdAs2O8
Space group P-3m1 (No. 164), 14 atoms in the conventional cell
Cell: a = 5.825 Å, c = 6.962 Å
Na ×2 at 0.3333 0.6667 0.1648; neighbours 10 O at 2.11–2.97 Å
Na ×1 at 0.0000 0.0000 0.5000; neighbours 6 O at 2.77 Å
Nd ×1 at 0.0000 0.0000 0.0000; neighbours 6 O at 2.28 Å
As ×2 at 0.3333 0.6667 0.7024; neighbours 4 O at 1.63–1.70 Å
O ×2 at 0.3333 0.6667 0.4681; neighbours 1 As at 1.63 Å, 1 Na at 2.11 Å
O ×6 at 0.1797 0.8203 0.8008; neighbours 1 As at 1.70 Å, 1 Nd at 2.28 Å, 4 Na at 2.77–2.97 Å
Volume 204.6 Å³ per formula unit, formation energy -2.189 eV/atom
Same arrangement of atoms: Na3PrAs2O8, Na3GdV2O8, Na3TbV2O8

---

### Ba8CuSi16
Space group Pm (No. 6), 25 atoms in the conventional cell
Cell: a = 9.016 Å, b = 6.691 Å, c = 11.484 Å, β = 90.34 °
Ba ×1 at 0.0171 0.0000 0.3037; neighbours 9 Si at 3.36–3.62 Å, 8 Ba at 4.29–4.80 Å
Ba ×1 at 0.4890 0.5000 0.8055; neighbours 9 Si at 3.35–3.61 Å, 8 Ba at 4.35–4.85 Å
Ba ×1 at 0.9896 0.5000 0.6968; neighbours 9 Si at 3.35–3.67 Å, 2 Cu at 3.45 Å, 8 Ba at 4.43–4.90 Å
Ba ×1 at 0.5112 0.0000 0.1916; neighbours 9 Si at 3.37–3.61 Å, 8 Ba at 4.28–4.75 Å
Ba ×1 at 0.8259 0.0000 0.9139; neighbours 1 Cu at 3.13 Å, 11 Si at 3.41–3.88 Å, 8 Ba at 4.28–4.94 Å
Ba ×1 at 0.6580 0.5000 0.4050; neighbours 11 Si at 3.43–3.86 Å, 8 Ba at 4.35–4.85 Å
Ba ×1 at 0.1557 0.5000 0.0975; neighbours 11 Si at 3.41–3.86 Å, 8 Ba at 4.29–4.94 Å
Ba ×1 at 0.3599 0.0000 0.5855; neighbours 1 Cu at 3.03 Å, 10 Si at 3.30–3.73 Å, 8 Ba at 4.35–4.90 Å
Cu ×1 at 0.0761 0.0000 0.7255; neighbours 3 Si at 2.23–2.33 Å, 4 Ba at 3.03–3.45 Å
Si ×1 at 0.4150 0.0000 0.9081; neighbours 3 Si at 2.40–2.46 Å, 5 Ba at 3.37–3.73 Å
Si ×1 at 0.0860 0.5000 0.4115; neighbours 3 Si at 2.42 Å, 5 Ba at 3.39–3.86 Å
Si ×1 at 0.5836 0.5000 0.0890; neighbours 3 Si at 2.41–2.44 Å, 5 Ba at 3.36–3.86 Å
Si ×1 at 0.9078 0.0000 0.5829; neighbours 1 Cu at 2.23 Å, 3 Si at 2.35–2.39 Å, 4 Ba at 3.36–3.88 Å
Si ×1 at 0.1948 0.0000 0.0334; neighbours 3 Si at 2.39–2.46 Å, 5 Ba at 3.37–3.59 Å
Si ×1 at 0.3042 0.5000 0.5355; neighbours 3 Si at 2.40–2.42 Å, 5 Ba at 3.40–3.53 Å
Si ×1 at 0.8036 0.5000 0.9667; neighbours 3 Si at 2.40–2.44 Å, 5 Ba at 3.38–3.53 Å
Si ×1 at 0.6971 0.0000 0.4614; neighbours 3 Si at 2.35–2.42 Å, 5 Ba at 3.37–3.51 Å
Si ×2 at 0.2014 0.8018 0.8608; neighbours 1 Cu at 2.33 Å, 3 Si at 2.39–2.65 Å, 5 Ba at 3.35–3.72 Å
Si ×2 at 0.3068 0.6788 0.3542; neighbours 3 Si at 2.39–2.42 Å, 5 Ba at 3.40–3.45 Å
Si ×2 at 0.8040 0.3213 0.1477; neighbours 3 Si at 2.39–2.41 Å, 5 Ba at 3.39–3.46 Å
Si ×2 at 0.6925 0.1813 0.6432; neighbours 3 Si at 2.39–2.43 Å, 5 Ba at 3.30–3.54 Å
Volume 692.8 Å³ per formula unit, formation energy -0.378 eV/atom

---

### DyU2S3O2
Space group I4/mmm (No. 139), 16 atoms in the conventional cell
Cell: a = 3.819 Å, c = 20.842 Å
Dy ×2 at 0.0000 0.0000 0.0000; neighbours 6 S at 2.69 Å
U ×4 at 0.5000 0.5000 0.8139; neighbours 4 O at 2.33 Å, 4 S at 2.95 Å
S ×4 at 0.5000 0.5000 0.6291; neighbours 1 Dy at 2.69 Å, 4 U at 2.95 Å
S ×2 at 0.5000 0.5000 0.0000; neighbours 4 Dy at 2.70 Å
O ×4 at 0.5000 0.0000 0.7500; neighbours 4 U at 2.33 Å
Volume 152.0 Å³ per formula unit, formation energy -2.786 eV/atom
Same arrangement of atoms: YbU2S3O2, HoU2S3O2, TmU2S3O2, YU2S3O2

---

### NaGdHf2O6
Space group Cm (No. 8), 20 atoms in the conventional cell
Cell: a = 7.995 Å, b = 7.932 Å, c = 5.630 Å, β = 134.18 °
Na ×2 at 0.4886 0.5000 0.9771; neighbours 6 O at 2.37–2.87 Å
Gd ×2 at 0.9772 0.5000 0.0059; neighbours 6 O at 2.27–2.57 Å
Hf ×4 at 0.9982 0.7523 0.5012; neighbours 6 O at 2.05–2.12 Å
O ×4 at 0.2330 0.6821 0.4636; neighbours 2 Hf at 2.05–2.11 Å, 1 Gd at 2.36 Å, 1 Na at 2.53 Å
O ×2 at 0.0057 0.5000 0.6324; neighbours 2 Hf at 2.12 Å, 1 Gd at 2.27 Å, 1 Na at 2.87 Å
O ×2 at 0.5469 0.5000 0.4511; neighbours 2 Hf at 2.06 Å, 1 Na at 2.37 Å, 1 Gd at 2.57 Å
O ×4 at 0.7598 0.6950 0.0018; neighbours 2 Hf at 2.07 Å, 1 Gd at 2.31 Å, 1 Na at 2.59 Å
Volume 128.0 Å³ per formula unit, formation energy -3.550 eV/atom